# Crystal structures (computed, ±0.03 eV/atom)

Ga2Se3
Space group Imm2 (No. 44), 10 atoms in the conventional cell
Cell: a = 3.820 Å, b = 11.500 Å, c = 5.528 Å
Ga ×4 at 0.0000 0.6596 0.0091
Se ×4 at 0.5000 0.6577 0.7315
Se ×2 at 0.5000 0.0000 0.7689
Volume 121.4 Å³ per formula unit, formation energy −0.735 eV/atom

Ga2Se3
Space group Cc (No. 9), 20 atoms in the conventional cell
Cell: a = 6.636 Å, b = 11.628 Å, c = 6.626 Å, β = 108.70 °
Ga ×4 at 0.0306 0.2472 0.5044
Ga ×4 at 0.4998 0.0850 0.5012
Se ×4 at 0.6684 0.0788 0.8880
Se ×4 at 0.1300 0.0811 0.3614
Se ×4 at 0.6414 0.2605 0.3926
Volume 121.1 Å³ per formula unit, formation energy −0.742 eV/atom

Sm9Ga5Se21
Space group R3 (No. 146), 210 atoms in the conventional cell
Cell: a = 17.650 Å, c = 18.963 Å
Sm ×9 at 0.5043 0.6380 0.7518
Sm ×9 at 0.8421 0.3096 0.0784
Sm ×9 at 0.8474 0.3148 0.7617
Sm ×9 at 0.4928 0.3570 0.9215
Sm ×9 at 0.4913 0.3576 0.5762
Sm ×9 at 0.8227 0.0256 0.9272
Ga ×9 at 0.0042 0.3365 0.9467
Ga ×9 at 0.6703 0.0059 0.7800
Ga ×3 at 0.6667 0.3333 0.4856
Ga ×3 at 0.6667 0.3333 0.2046
Ga ×3 at 0.6667 0.3333 0.7024
Ga ×3 at 0.6667 0.3333 0.9865
Se ×9 at 0.7849 0.3186 0.9086
Se ×9 at 0.7802 0.3200 0.5600
Se ×9 at 0.1215 0.9862 0.8973
Se ×9 at 0.5534 0.3465 0.0622
Se ×9 at 0.5430 0.3431 0.7289
Se ×9 at 0.2160 0.6843 0.7408
Se ×9 at 0.9911 0.4522 0.9991
Se ×9 at 0.9809 0.4500 0.6629
Se ×9 at 0.3116 0.1094 0.9978
Se ×9 at 0.6913 0.8933 0.8298
Se ×9 at 0.3503 0.2152 0.8340
Se ×9 at 0.0096 0.5470 0.8290
Se ×9 at 0.0052 0.3338 0.8219
Se ×9 at 0.6615 0.9976 0.9885
Volume 852.7 Å³ per formula unit, formation energy −1.651 eV/atom
Same arrangement of atoms: Pr9Ga5S21, La9Ga5S21

SrGa2Se4
Space group Cccm (No. 66), 28 atoms in the conventional cell
Cell: a = 6.247 Å, b = 10.802 Å, c = 10.856 Å
Sr ×4 at 0.0000 0.0000 0.7500
Ga ×8 at 0.0013 0.7386 0.5000
Se ×8 at 0.7658 0.9196 0.5000
Se ×8 at 0.2500 0.2500 0.8300
Volume 183.1 Å³ per formula unit, formation energy −1.265 eV/atom

GaTa4Te4Se4
Space group R3m (No. 160), 39 atoms in the conventional cell
Cell: a = 7.621 Å, c = 19.054 Å
Ta ×9 at 0.2059 0.7941 0.2014
Ta ×3 at 0.3333 0.6667 0.0645
Ga ×3 at 0.0000 0.0000 0.0039
Te ×9 at 0.8468 0.1532 0.2870
Te ×3 at 0.0000 0.0000 0.1379
Se ×9 at 0.5061 0.4939 0.1210
Se ×3 at 0.3333 0.6667 0.3017
Volume 319.5 Å³ per formula unit, formation energy −0.727 eV/atom

Ga3Ta12Te8Se16
Space group P1 (No. 1), 39 atoms in the conventional cell
Cell: a = 7.506 Å, b = 7.531 Å, c = 18.658 Å, α = 89.24 °, β = 89.88 °, γ = 60.11 °
Ta ×1 at 0.7941 0.7963 0.8021
Ta ×1 at 0.4596 0.4672 0.1319
Ta ×1 at 0.1267 0.1317 0.4657
Ta ×1 at 0.4102 0.7994 0.8003
Ta ×1 at 0.0777 0.4672 0.1325
Ta ×1 at 0.7414 0.1351 0.4640
Ta ×1 at 0.6634 0.6781 0.9389
Ta ×1 at 0.3300 0.3484 0.2652
Ta ×1 at 0.0016 0.0093 0.6031
Ta ×1 at 0.8019 0.4046 0.7978
Ta ×1 at 0.4713 0.0608 0.1260
Ta ×1 at 0.1324 0.7422 0.4620
Ga ×1 at 0.3168 0.3258 0.6674
Ga ×1 at 0.0130 0.9788 0.0044
Ga ×1 at 0.6465 0.6626 0.3333
Te ×1 at 0.0198 0.4913 0.3772
Te ×1 at 0.6891 0.1543 0.7134
Te ×1 at 0.6691 0.6610 0.1964
Te ×1 at 0.3325 0.3333 0.5303
Te ×1 at 0.0038 0.9953 0.8667
Te ×1 at 0.8262 0.3528 0.0473
Te ×1 at 0.4839 0.0304 0.3778
Te ×1 at 0.1534 0.6921 0.7145
Se ×1 at 0.5018 0.4899 0.8810
Se ×1 at 0.1734 0.1509 0.2098
Se ×1 at 0.8330 0.8274 0.5458
Se ×1 at 0.0154 0.4869 0.8821
Se ×1 at 0.6826 0.1496 0.2087
Se ×1 at 0.3515 0.8215 0.5456
Se ×1 at 0.6679 0.6695 0.6981
Se ×1 at 0.3348 0.3341 0.0299
Se ×1 at 0.9981 0.0068 0.3618
Se ×1 at 0.4862 0.0266 0.8799
Se ×1 at 0.1523 0.7012 0.2091
Se ×1 at 0.8204 0.3586 0.5446
Se ×1 at 0.8236 0.8125 0.0465
Se ×1 at 0.4785 0.4846 0.3784
Se ×1 at 0.1484 0.1487 0.7143
Se ×1 at 0.3676 0.8129 0.0462
Volume 914.3 Å³ per formula unit, formation energy −0.786 eV/atom